Relaxed crystal structures (computed, from a machine-learned potential, ±0.03 eV/atom)

MgEuTiO3
Space group R3m (No. 160), 18 atoms in the conventional cell
Cell: a = 5.634 Å, c = 8.584 Å
Eu ×3; neighbours 9 O at 2.39–3.03 Å
Mg ×3; neighbours 3 O at 1.93 Å
Ti ×3; neighbours 6 O at 2.09–2.24 Å
O ×9; neighbours 1 Mg at 1.93 Å, 2 Ti at 2.09–2.24 Å, 3 Eu at 2.39–3.03 Å
Volume 78.7 Å³ per formula unit, formation energy -2.381 eV/atom

NaCa2Mg5AlSi7O22F2
Space group P1 (No. 1), 40 atoms in the conventional cell
Cell: a = 5.253 Å, b = 9.824 Å, c = 10.215 Å, α = 61.44 °, β = 82.88 °, γ = 75.06 °
Na ×1; neighbours 6 O at 2.40–3.01 Å
Ca ×1; neighbours 8 O at 2.31–2.72 Å
Ca ×1; neighbours 8 O at 2.32–2.85 Å
Mg ×1; neighbours 4 O at 1.98–2.07 Å, 2 F at 2.05–2.10 Å
Mg ×1; neighbours 2 F at 2.03 Å, 4 O at 2.05–2.07 Å
Mg ×1; neighbours 4 O at 1.98–2.07 Å, 2 F at 2.02 Å
Mg ×1; neighbours 6 O at 2.02–2.16 Å
Mg ×1; neighbours 6 O at 2.00–2.14 Å
Al ×1; neighbours 4 O at 1.71–1.75 Å
Si ×1; neighbours 4 O at 1.60–1.65 Å
Si ×1; neighbours 4 O at 1.59–1.68 Å
Si ×1; neighbours 4 O at 1.58–1.67 Å
Si ×1; neighbours 4 O at 1.58–1.68 Å
Si ×1; neighbours 4 O at 1.60–1.64 Å
Si ×1; neighbours 4 O at 1.60–1.63 Å
Si ×1; neighbours 4 O at 1.59–1.63 Å
O ×1; neighbours 1 Si at 1.60 Å, 1 Mg at 2.01 Å, 1 Ca at 2.32 Å
O ×1; neighbours 1 Si at 1.59 Å, 1 Mg at 2.04 Å, 1 Ca at 2.33 Å
O ×1; neighbours 1 Si at 1.58 Å, 1 Mg at 2.02 Å, 1 Ca at 2.31 Å
O ×1; neighbours 1 Si at 1.58 Å, 1 Mg at 2.00 Å, 1 Ca at 2.34 Å
O ×1; neighbours 1 Si at 1.63 Å, 2 Mg at 2.06 Å, 1 Ca at 2.38 Å
O ×1; neighbours 1 Si at 1.61 Å, 2 Mg at 2.05–2.07 Å, 1 Ca at 2.45 Å
O ×1; neighbours 1 Si at 1.61 Å, 2 Mg at 2.05–2.08 Å, 1 Ca at 2.40 Å
O ×1; neighbours 1 Si at 1.60 Å, 2 Mg at 2.07–2.10 Å, 1 Ca at 2.39 Å
O ×1; neighbours 1 Al at 1.71 Å, 3 Mg at 1.98–2.06 Å
O ×1; neighbours 1 Si at 1.61 Å, 3 Mg at 2.05–2.14 Å
O ×1; neighbours 1 Si at 1.60 Å, 3 Mg at 2.07–2.14 Å
O ×1; neighbours 1 Si at 1.59 Å, 3 Mg at 2.06–2.16 Å
O ×1; neighbours 1 Si at 1.63 Å, 1 Al at 1.75 Å, 1 Ca at 2.48 Å, 1 Na at 2.62 Å
O ×1; neighbours 2 Si at 1.64 Å, 1 Ca at 2.71 Å
O ×1; neighbours 2 Si at 1.63–1.66 Å, 1 Ca at 2.72 Å
O ×1; neighbours 2 Si at 1.63–1.66 Å, 1 Na at 2.63 Å, 1 Ca at 2.85 Å
O ×1; neighbours 1 Si at 1.60 Å, 1 Al at 1.75 Å, 1 Na at 2.40 Å
O ×1; neighbours 2 Si at 1.63 Å, 1 Na at 2.48 Å
O ×1; neighbours 1 Si at 1.65 Å, 1 Al at 1.74 Å, 1 Na at 2.44 Å, 1 Ca at 2.53 Å
O ×1; neighbours 2 Si at 1.64–1.68 Å, 1 Ca at 2.54 Å
O ×1; neighbours 2 Si at 1.63–1.67 Å, 1 Ca at 2.57 Å
O ×1; neighbours 2 Si at 1.63–1.68 Å, 1 Ca at 2.57 Å, 1 Na at 3.01 Å
F ×1; neighbours 3 Mg at 2.02–2.05 Å
F ×1; neighbours 3 Mg at 2.03–2.10 Å
Volume 447.3 Å³ per formula unit, formation energy -3.329 eV/atom

Relaxed crystal structures (±1.2 kcal/mol per atom)

C9Cl
Space group P-1 (No. 2), 240 atoms in the conventional cell
Cell: a = 11.336 Å, b = 14.673 Å, c = 20.419 Å, α = 71.16 °, β = 73.96 °, γ = 70.04 °
C: neighbours 3 C at 1.35–1.63 Å, 0 to 1 Cl at 1.79–1.82 Å
Cl: neighbours 1 C at 1.79–1.82 Å
Volume 123.7 Å³ per formula unit, formation energy 48 kcal/mol

Rb2MnF5
Space group P4/mmm (No. 123), 8 atoms in the conventional cell
Cell: a = 5.996 Å, c = 4.105 Å
Rb ×2; neighbours 10 F at 2.96–3.00 Å
Mn ×1; neighbours 6 F at 1.86–2.05 Å
F ×1; neighbours 2 Mn at 2.05 Å, 4 Rb at 3.00 Å
F ×4; neighbours 1 Mn at 1.86 Å, 4 Rb at 2.96 Å
Volume 147.6 Å³ per formula unit, formation energy -548 kcal/mol
Same arrangement of atoms: Cs2MnF5

La4DyC10
Space group Fmmm (No. 69), 60 atoms in the conventional cell
Cell: a = 5.480 Å, b = 6.495 Å, c = 27.306 Å
La ×8; neighbours 10 C at 2.60–2.82 Å, 4 Dy at 3.85–4.23 Å, 8 La at 3.87–4.25 Å
La ×8; neighbours 10 C at 2.60–2.90 Å, 12 La at 3.87–4.27 Å
Dy ×4; neighbours 10 C at 2.60–2.82 Å, 8 La at 3.85–4.23 Å, 4 Dy at 4.25 Å
C ×16; neighbours 1 C at 1.29 Å, 4 La at 2.60–2.90 Å, 1 Dy at 2.69 Å
C ×16; neighbours 1 C at 1.29 Å, 5 La at 2.60–2.84 Å
C ×8; neighbours 1 C at 1.30 Å, 3 Dy at 2.60–2.82 Å, 2 La at 2.78 Å
Volume 243.0 Å³ per formula unit, formation energy -98 kcal/mol

NiSiN2
Space group Pna2_1 (No. 33), 16 atoms in the conventional cell
Cell: a = 5.090 Å, b = 6.481 Å, c = 4.875 Å
Si ×4; neighbours 4 N at 1.72–1.74 Å
Ni ×4; neighbours 4 N at 2.01–2.06 Å
N ×4; neighbours 2 Si at 1.72–1.74 Å, 2 Ni at 2.01–2.05 Å
N ×4; neighbours 2 Si at 1.74 Å, 2 Ni at 2.04–2.06 Å
Volume 40.2 Å³ per formula unit, formation energy -54 kcal/mol